## Crystal structures (computed, ±5 kJ/mol per atom)

### MgCu3VSe4
Space group P-43m (No. 215), 9 atoms in the conventional cell
Cell: a = 5.731 Å
Mg ×1 at 0.5000 0.5000 0.5000; neighbours 4 Se at 2.55 Å
V ×1 at 0.0000 0.0000 0.0000; neighbours 4 Se at 2.42 Å
Cu ×3 at 0.0000 0.5000 0.0000; neighbours 4 Se at 2.46 Å
Se ×4 at 0.2435 0.2435 0.2435; neighbours 1 V at 2.42 Å, 3 Cu at 2.46 Å, 1 Mg at 2.55 Å
Volume 188.3 Å³ per formula unit, formation energy -494 kJ/mol
Same arrangement of atoms: Cu3HgInSe4, CdCu3ScSe4, CdCu3InSe4, Cu3HgGaSe4

---

### Pb3Te2Cl2O6
Space group C2/m (No. 12), 52 atoms in the conventional cell
Cell: a = 16.297 Å, b = 5.583 Å, c = 10.789 Å, β = 102.76 °
Te ×4 at 0.1033 0.5000 0.5489; neighbours 4 O at 1.93–2.04 Å
Te ×4 at 0.1282 0.0000 0.0930; neighbours 3 O at 1.86–1.88 Å
Pb ×4 at 0.3386 0.0000 0.1089; neighbours 8 O at 2.50–2.95 Å, 1 Cl at 3.23 Å
Pb ×4 at 0.2618 0.0000 0.7007; neighbours 4 O at 2.40–2.55 Å, 4 Cl at 3.15–3.21 Å
Pb ×4 at 0.0216 0.0000 0.7004; neighbours 5 O at 2.38–2.64 Å, 3 Cl at 3.23–3.26 Å
Cl ×4 at 0.3177 0.5000 0.5998; neighbours 4 Pb at 3.20–3.26 Å
Cl ×4 at 0.4589 0.0000 0.7986; neighbours 4 Pb at 3.15–3.23 Å
O ×8 at 0.2108 0.7595 0.1171; neighbours 1 Te at 1.88 Å, 3 Pb at 2.40–2.80 Å
O ×4 at 0.1084 0.0000 0.9168; neighbours 1 Te at 1.86 Å, 3 Pb at 2.45–2.95 Å
O ×8 at 0.3673 0.7660 0.3169; neighbours 1 Te at 1.93 Å, 3 Pb at 2.38–2.55 Å
O ×4 at 0.0000 0.2845 0.5000; neighbours 2 Te at 2.04 Å, 2 Pb at 2.64 Å
Volume 239.4 Å³ per formula unit, formation energy -1565 kJ/mol

---

### Sm2Pd3Si5
Space group Ibam (No. 72), 40 atoms in the conventional cell
Cell: a = 9.905 Å, b = 11.617 Å, c = 5.885 Å
Sm ×8 at 0.7670 0.1280 0.5000; neighbours 10 Si at 3.02–3.23 Å, 7 Pd at 3.13–3.39 Å, 4 Sm at 4.10–4.18 Å
Si ×8 at 0.5000 0.2246 0.2500; neighbours 3 Pd at 2.42–2.61 Å, 2 Si at 2.47 Å, 4 Sm at 3.23 Å
Si ×8 at 0.3478 0.8870 0.0000; neighbours 3 Pd at 2.38–2.48 Å, 2 Si at 2.47 Å, 4 Sm at 3.02–3.16 Å
Si ×4 at 0.0000 0.0000 0.7500; neighbours 4 Pd at 2.43 Å, 4 Sm at 3.12 Å
Pd ×8 at 0.6092 0.3615 0.5000; neighbours 5 Si at 2.38–2.43 Å, 5 Sm at 3.13–3.39 Å
Pd ×4 at 0.5000 0.0000 0.7500; neighbours 6 Si at 2.48–2.61 Å, 2 Pd at 2.94 Å, 4 Sm at 3.37 Å
Volume 169.3 Å³ per formula unit, formation energy -827 kJ/mol